Relaxed crystal structure (calculated, from a machine-learned potential, ±0.03 eV/atom)

### FeSO10
Space group P-1 (No. 2), 72 atoms in the conventional cell
Cell: a = 8.873 Å, b = 11.952 Å, c = 11.992 Å, α = 114.00 °, β = 104.41 °, γ = 104.18 °
Fe ×2 at 0.0152 0.7534 0.3528
Fe ×2 at 0.6621 0.6452 0.3993
Fe ×2 at 0.2621 0.6000 0.2458
S ×2 at 0.8683 0.4669 0.0793
S ×2 at 0.7883 0.9205 0.3878
S ×2 at 0.4014 0.6127 0.5326
O ×2 at 0.0242 0.4501 0.1275
O ×2 at 0.8942 0.8716 0.3216
O ×2 at 0.5738 0.6765 0.5490
O ×2 at 0.7557 0.3896 0.1384
O ×2 at 0.6158 0.8637 0.2528
O ×2 at 0.3668 0.7499 0.6096
O ×2 at 0.7785 0.3906 0.9377
O ×2 at 0.8421 0.0626 0.4545
O ×2 at 0.3872 0.5476 0.6093
O ×2 at 0.8789 0.6017 0.1394
O ×2 at 0.7388 0.8592 0.4615
O ×2 at 0.2774 0.5386 0.3982
O ×2 at 0.8640 0.6605 0.3891
O ×2 at 0.4738 0.6093 0.2709
O ×2 at 0.2023 0.7288 0.3376
O ×2 at 0.2006 0.9312 0.2634
O ×2 at 0.9398 0.7374 0.6658
O ×2 at 0.2731 0.3313 0.0698
O ×2 at 0.3061 0.0346 0.2921
O ×2 at 0.0167 0.7043 0.7361
O ×2 at 0.2777 0.2581 0.9671
O ×2 at 0.0078 0.0208 0.1187
O ×2 at 0.8986 0.8791 0.9009
O ×2 at 0.9901 0.0976 0.9769
O ×2 at 0.4977 0.8990 0.0211
O ×2 at 0.4954 0.9790 0.8815
O ×2 at 0.6078 0.1190 0.1010
O ×2 at 0.5080 0.1145 0.7111
O ×2 at 0.7925 0.2840 0.4037
O ×2 at 0.3901 0.5961 0.8824
Volume 172.6 Å³ per formula unit, formation energy -0.553 eV/atom